# Crystal structures (computed, machine-learned potential, ±5 kJ/mol per atom)

### FeN3BrO3
Space group P6_3mc (No. 186), 16 atoms in the conventional cell
Cell: a = 7.237 Å, c = 6.161 Å
Fe ×2 at 0.3333 0.6667 0.5371; neighbours 3 N at 1.70 Å, 1 Br at 2.40 Å
Br ×2 at 0.3333 0.6667 0.1478; neighbours 1 Fe at 2.40 Å
N ×6 at 0.2063 0.7937 0.6326; neighbours 1 O at 1.15 Å, 1 Fe at 1.70 Å
O ×6 at 0.1323 0.8677 0.7420; neighbours 1 N at 1.15 Å
Volume 139.7 Å³ per formula unit, formation energy -109 kJ/mol
Same arrangement of atoms: FeN3ClO3

### CoSbS
Space group P2_13 (No. 198), 12 atoms in the conventional cell
Cell: a = 5.810 Å
Co ×4 at 0.9822 0.4822 0.0178; neighbours 3 S at 2.33 Å, 3 Sb at 2.50 Å
Sb ×4 at 0.6262 0.1262 0.3738; neighbours 1 S at 2.49 Å, 3 Co at 2.50 Å
S ×4 at 0.3783 0.8783 0.6217; neighbours 3 Co at 2.33 Å, 1 Sb at 2.49 Å
Volume 49.0 Å³ per formula unit, formation energy -138 kJ/mol
Same arrangement of atoms: CuTeSe, PtSnTe, PdAsSe, RhBiTe

### MgCu3AsS4
Space group P-43m (No. 215), 9 atoms in the conventional cell
Cell: a = 5.550 Å
Mg ×1 at 0.0000 0.0000 0.0000; neighbours 4 S at 2.38 Å
Cu ×3 at 0.5000 0.0000 0.0000; neighbours 4 S at 2.39 Å
As ×1 at 0.5000 0.5000 0.5000; neighbours 4 S at 2.43 Å
S ×4 at 0.7527 0.2473 0.2473; neighbours 1 Mg at 2.38 Å, 3 Cu at 2.39 Å, 1 As at 2.43 Å
Volume 171.0 Å³ per formula unit, formation energy -301 kJ/mol
Same arrangement of atoms: NaCu3MnSe4, Cu3PbVSe4, KCu3PbSe4, Cu3HgGaSe4

### V3Fe
Space group Fm-3m (No. 225), 16 atoms in the conventional cell
Cell: a = 5.855 Å
V ×8 at 0.7500 0.2500 0.2500; neighbours 4 Fe at 2.54 Å, 10 V at 2.54–2.93 Å
V ×4 at 0.5000 0.0000 0.5000; neighbours 8 V at 2.54 Å, 6 Fe at 2.93 Å
Fe ×4 at 0.0000 0.5000 0.0000; neighbours 14 V at 2.54–2.93 Å
Volume 50.2 Å³ per formula unit, formation energy -36 kJ/mol
Same arrangement of atoms: MgCe3, Eu3Th, Cs3Bi, MgZr3

### NaMg6W
Space group P4/mmm (No. 123), 8 atoms in the conventional cell
Cell: a = 6.189 Å, c = 4.393 Å
Na ×1 at 0.5000 0.5000 0.5000; neighbours 12 Mg at 3.09–3.23 Å
Mg ×2 at 0.5000 0.0000 0.5000; neighbours 2 Na at 3.09 Å, 2 W at 3.09 Å, 8 Mg at 3.11 Å
Mg ×4 at 0.7708 0.7708 0.0000; neighbours 8 Mg at 2.84–3.35 Å, 2 W at 2.98 Å, 2 Na at 3.23 Å
W ×1 at 0.0000 0.0000 0.5000; neighbours 12 Mg at 2.98–3.09 Å
Volume 168.3 Å³ per formula unit, formation energy 245 kJ/mol
Same arrangement of atoms: CaMg6Nb, CaMg6Hf, LiMg6Ti, CaMg6Zr

### Mg2CuGa
Space group Cm (No. 8), 8 atoms in the conventional cell
Cell: a = 10.125 Å, b = 3.020 Å, c = 4.810 Å, β = 110.58 °
Mg ×2 at 0.7359 0.5000 0.7095; neighbours 4 Cu at 2.78–2.93 Å, 3 Ga at 2.84–2.93 Å, 6 Mg at 3.02–3.20 Å
Mg ×2 at 0.0252 0.0000 0.0589; neighbours 3 Cu at 2.76–2.95 Å, 4 Ga at 2.88–2.90 Å, 6 Mg at 3.02–3.20 Å
Ga ×2 at 0.9709 0.5000 0.5160; neighbours 2 Cu at 2.55 Å, 7 Mg at 2.84–2.93 Å, 2 Ga at 3.02 Å
Cu ×2 at 0.7681 0.0000 0.2155; neighbours 2 Ga at 2.55 Å, 7 Mg at 2.76–2.95 Å, 2 Cu at 3.02 Å
Volume 68.8 Å³ per formula unit, formation energy -33 kJ/mol


MgCr3O7
Space group P2_1/c (No. 14), 44 atoms in the conventional cell
Cell: a = 5.253 Å, b = 9.607 Å, c = 11.373 Å, β = 117.24 °
Mg ×4 at 0.5889 0.5766 0.7479; neighbours 6 O at 2.01–2.36 Å
Cr ×4 at 0.6922 0.1900 0.4699; neighbours 5 O at 1.65–1.99 Å
Cr ×4 at 0.2262 0.3139 0.5123; neighbours 5 O at 1.64–1.99 Å
Cr ×4 at 0.9487 0.2829 0.7415; neighbours 5 O at 1.65–2.02 Å
O ×4 at 0.9153 0.7851 0.3880; neighbours 3 Cr at 1.87–2.02 Å, 1 Mg at 2.18 Å
O ×4 at 0.6887 0.7205 0.6310; neighbours 3 Cr at 1.89–1.99 Å, 1 Mg at 2.14 Å
O ×4 at 0.4001 0.7752 0.3911; neighbours 3 Cr at 1.85–1.95 Å
O ×4 at 0.1719 0.7108 0.6306; neighbours 3 Cr at 1.86–1.99 Å, 1 Mg at 2.36 Å
O ×4 at 0.0735 0.9543 0.7535; neighbours 1 Cr at 1.65 Å, 1 Mg at 2.13 Å
O ×4 at 0.3781 0.5332 0.0957; neighbours 1 Cr at 1.65 Å, 1 Mg at 2.01 Å
O ×4 at 0.6762 0.9688 0.9207; neighbours 1 Cr at 1.64 Å, 1 Mg at 2.06 Å
Volume 127.6 Å³ per formula unit, formation energy -2156 kJ/mol

Na14Mg4Zr4Si7S5O48
Space group P1 (No. 1), 246 atoms in the conventional cell
Cell: a = 9.017 Å, b = 15.658 Å, c = 21.881 Å, α = 90.12 °, β = 90.22 °, γ = 90.14 °
Na: neighbours 5 to 8 O at 2.24–3.03 Å
Mg: neighbours 5 to 6 O at 1.93–2.50 Å
Zr: neighbours 6 O at 1.91–2.34 Å
Si: neighbours 4 O at 1.58–1.70 Å
S: neighbours 4 O at 1.45–1.52 Å
O: neighbours 0 to 1 Si at 1.58–1.70 Å, 0 to 1 Mg at 1.93–2.50 Å, 0 to 4 Na at 2.24–3.03 Å, 0 to 1 S at 1.45–1.52 Å, 0 to 1 Zr at 1.91–2.34 Å
Volume 1029.8 Å³ per formula unit, formation energy -21002 kJ/mol

La4Al5Br2
Space group Cmmm (No. 65), 44 atoms in the conventional cell
Cell: a = 16.066 Å, b = 17.172 Å, c = 4.335 Å
La ×4 at 0.2360 0.0000 0.5000; neighbours 2 Br at 3.16 Å, 8 Al at 3.20–3.41 Å
La ×8 at 0.8593 0.3186 0.0000; neighbours 3 Br at 3.13 Å, 6 Al at 3.20–3.43 Å
La ×4 at 0.0000 0.1362 0.5000; neighbours 10 Al at 3.27–3.52 Å, 1 Br at 3.28 Å
Al ×4 at 0.0792 0.0000 0.0000; neighbours 3 Al at 2.55 Å, 6 La at 3.32–3.43 Å
Al ×8 at 0.8473 0.1318 0.0000; neighbours 3 Al at 2.54 Å, 6 La at 3.21–3.43 Å
Al ×8 at 0.2129 0.1848 0.5000; neighbours 3 Al at 2.54 Å, 6 La at 3.20–3.52 Å
Br ×4 at 0.3791 0.0000 0.0000; neighbours 4 La at 3.13–3.16 Å
Br ×4 at 0.0000 0.3273 0.5000; neighbours 5 La at 3.14–3.28 Å
Volume 299.0 Å³ per formula unit, formation energy -1044 kJ/mol

AgInTe2
Space group I-42d (No. 122), 16 atoms in the conventional cell
Cell: a = 6.431 Å, c = 12.675 Å
In ×4 at 0.5000 0.0000 0.7500; neighbours 4 Te at 2.78 Å
Ag ×4 at 0.5000 0.0000 0.2500; neighbours 4 Te at 2.76 Å
Te ×8 at 0.2500 0.2481 0.3750; neighbours 2 Ag at 2.76 Å, 2 In at 2.78 Å
Volume 131.0 Å³ per formula unit, formation energy -129 kJ/mol
Same arrangement of atoms: CuAlTe2, CdSnP2, ZnGeP2, CuAlSe2

Lu2AuZn
Space group Fm-3m (No. 225), 16 atoms in the conventional cell
Cell: a = 6.954 Å
Lu ×8 at 0.2500 0.2500 0.2500; neighbours 4 Au at 3.01 Å, 4 Zn at 3.01 Å, 6 Lu at 3.48 Å
Zn ×4 at 0.0000 0.0000 0.0000; neighbours 8 Lu at 3.01 Å
Au ×4 at 0.0000 0.5000 0.0000; neighbours 8 Lu at 3.01 Å
Volume 84.1 Å³ per formula unit, formation energy -235 kJ/mol
Same arrangement of atoms: LiSr2Ir, LiTm2Ga

LiMnP2O7
Space group P1 (No. 1), 88 atoms in the conventional cell
Cell: a = 9.504 Å, b = 9.666 Å, c = 10.842 Å, α = 80.54 °, β = 89.96 °, γ = 89.93 °
Li: neighbours 3 to 5 O at 1.77–2.25 Å
Mn: neighbours 5 to 6 O at 1.84–2.68 Å
P: neighbours 4 O at 1.46–1.60 Å
O: neighbours 1 to 2 P at 1.46–1.60 Å, 0 to 2 Li at 1.77–2.25 Å, 0 to 2 Mn at 1.84–2.68 Å
Volume 122.8 Å³ per formula unit, formation energy -2554 kJ/mol